Relaxed crystal structures (computed, ±0.05 eV per atom)

### Li2HgP4O12
Space group P2_1/c (No. 14), 76 atoms in the conventional cell
Cell: a = 9.416 Å, b = 9.927 Å, c = 9.487 Å, β = 92.16 °
Li ×4; neighbours 4 O at 1.96–2.02 Å
Li ×4; neighbours 4 O at 1.96–2.02 Å
Hg ×4; neighbours 6 O at 2.10–2.53 Å
P ×4; neighbours 4 O at 1.48–1.61 Å
P ×4; neighbours 4 O at 1.48–1.60 Å
P ×4; neighbours 4 O at 1.48–1.57 Å
P ×4; neighbours 4 O at 1.48–1.61 Å
O ×4; neighbours 1 P at 1.48 Å, 1 Li at 1.96 Å, 1 Hg at 2.52 Å
O ×4; neighbours 1 P at 1.50 Å, 1 Hg at 2.12 Å
O ×4; neighbours 2 P at 1.57–1.60 Å
O ×4; neighbours 2 P at 1.60 Å
O ×4; neighbours 1 P at 1.48 Å, 2 Li at 2.02 Å
O ×4; neighbours 1 P at 1.48 Å, 1 Li at 1.99 Å, 1 Hg at 2.50 Å
O ×4; neighbours 1 P at 1.49 Å, 1 Li at 1.96 Å, 1 Hg at 2.53 Å
O ×4; neighbours 2 P at 1.57–1.61 Å
O ×4; neighbours 1 P at 1.48 Å, 2 Li at 1.98–2.00 Å
O ×4; neighbours 1 P at 1.48 Å, 1 Li at 1.97 Å, 1 Hg at 2.53 Å
O ×4; neighbours 2 P at 1.59–1.61 Å
O ×4; neighbours 1 P at 1.48 Å, 1 Hg at 2.10 Å
Volume 221.5 Å³ per formula unit, formation energy -44.05 eV per formula unit

### LiOsHg2
Space group F-43m (No. 216), 16 atoms in the conventional cell
Cell: a = 6.436 Å
Li ×4; neighbours 10 Hg at 2.79–3.22 Å, 4 Os at 2.79 Å
Hg ×4; neighbours 4 Os at 2.79 Å, 4 Hg at 2.79 Å, 6 Li at 3.22 Å
Hg ×4; neighbours 4 Hg at 2.79 Å, 4 Li at 2.79 Å, 6 Os at 3.22 Å
Os ×4; neighbours 10 Hg at 2.79–3.22 Å, 4 Li at 2.79 Å
Volume 66.7 Å³ per formula unit, formation energy 2.28 eV per formula unit
Same arrangement of atoms: Ti2CoGe, YAu2Tl, Ti2CoIn, NbTc2Fe

### Li2HgPb
Space group Pm (No. 6), 4 atoms in the conventional cell
Cell: a = 4.802 Å, b = 3.292 Å, c = 4.812 Å, β = 90.28 °
Li ×1; neighbours 4 Hg at 2.90–2.93 Å, 4 Pb at 2.91 Å
Li ×1; neighbours 4 Hg at 2.91 Å, 4 Pb at 2.91 Å
Hg ×1; neighbours 8 Li at 2.90–2.93 Å, 2 Hg at 3.29 Å, 3 Pb at 3.32–3.46 Å
Pb ×1; neighbours 8 Li at 2.91 Å, 2 Pb at 3.29 Å, 3 Hg at 3.32–3.46 Å
Volume 76.1 Å³ per formula unit, formation energy -1.39 eV per formula unit

### LiPdHg2
Space group Fm-3m (No. 225), 16 atoms in the conventional cell
Cell: a = 6.449 Å
Li ×4; neighbours 8 Hg at 2.79 Å, 6 Pd at 3.22 Å
Hg ×8; neighbours 4 Pd at 2.79 Å, 4 Li at 2.79 Å, 6 Hg at 3.22 Å
Pd ×4; neighbours 8 Hg at 2.79 Å, 6 Li at 3.22 Å
Volume 67.0 Å³ per formula unit, formation energy -1.70 eV per formula unit
Same arrangement of atoms: Sr2VW, TiW2Re, Ta2MoW, Hf2TcNi

### LiPd2Hg
Space group Fm-3m (No. 225), 16 atoms in the conventional cell
Cell: a = 6.255 Å
Li ×4; neighbours 8 Pd at 2.71 Å, 6 Hg at 3.13 Å
Hg ×4; neighbours 8 Pd at 2.71 Å, 6 Li at 3.13 Å
Pd ×8; neighbours 4 Hg at 2.71 Å, 4 Li at 2.71 Å, 6 Pd at 3.13 Å
Volume 61.2 Å³ per formula unit, formation energy -1.67 eV per formula unit
Same arrangement of atoms: CrNi2Al, YbCd2In, MgTaOs2, Ti2MoW

### Li2PdHg
Space group Fm-3m (No. 225), 16 atoms in the conventional cell
Cell: a = 6.142 Å
Li ×8; neighbours 4 Hg at 2.66 Å, 4 Pd at 2.66 Å, 6 Li at 3.07 Å
Hg ×4; neighbours 8 Li at 2.66 Å, 6 Pd at 3.07 Å
Pd ×4; neighbours 8 Li at 2.66 Å, 6 Hg at 3.07 Å
Volume 57.9 Å³ per formula unit, formation energy -1.70 eV per formula unit
Same arrangement of atoms: ZrAu2Zn, WTc2Si, NbRu2Al, V2RuOs

* * *

Relaxed crystal structures (±5 kJ/mol per atom)

LiPrHg2
Space group Fm-3m (No. 225), 16 atoms in the conventional cell
Cell: a = 7.172 Å
Li ×4 at 0.5000 0.5000 0.5000; neighbours 8 Hg at 3.11 Å, 6 Pr at 3.59 Å
Pr ×4 at 0.0000 0.0000 0.0000; neighbours 8 Hg at 3.11 Å, 6 Li at 3.59 Å, 12 Pr at 5.07 Å
Hg ×8 at 0.7500 0.2500 0.7500; neighbours 4 Pr at 3.11 Å, 4 Li at 3.11 Å
Volume 92.2 Å³ per formula unit, formation energy -210 kJ/mol

---

LiPtHg2
Space group Fm-3m (No. 225), 16 atoms in the conventional cell
Cell: a = 6.465 Å
Li ×4 at 0.5000 0.5000 0.5000; neighbours 8 Hg at 2.80 Å, 6 Pt at 3.23 Å
Hg ×8 at 0.7500 0.7500 0.7500; neighbours 4 Li at 2.80 Å, 4 Pt at 2.80 Å, 6 Hg at 3.23 Å
Pt ×4 at 0.0000 0.0000 0.0000; neighbours 8 Hg at 2.80 Å, 6 Li at 3.23 Å
Volume 67.5 Å³ per formula unit, formation energy -136 kJ/mol

---

LiRhHg2
Space group Fm-3m (No. 225), 16 atoms in the conventional cell
Cell: a = 6.399 Å
Li ×4 at 0.0000 0.0000 0.5000; neighbours 8 Hg at 2.77 Å, 6 Rh at 3.20 Å
Hg ×8 at 0.7500 0.2500 0.7500; neighbours 4 Li at 2.77 Å, 4 Rh at 2.77 Å, 6 Hg at 3.20 Å
Rh ×4 at 0.5000 0.0000 0.5000; neighbours 8 Hg at 2.77 Å, 6 Li at 3.20 Å
Volume 65.5 Å³ per formula unit, formation energy -102 kJ/mol

---

LiSc2Hg
Space group Fm-3m (No. 225), 16 atoms in the conventional cell
Cell: a = 6.871 Å
Li ×4 at 0.5000 0.5000 0.0000; neighbours 8 Sc at 2.98 Å
Sc ×8 at 0.2500 0.2500 0.7500; neighbours 4 Hg at 2.98 Å, 4 Li at 2.98 Å, 6 Sc at 3.44 Å
Hg ×4 at 0.5000 0.0000 0.0000; neighbours 8 Sc at 2.98 Å
Volume 81.1 Å³ per formula unit, formation energy -115 kJ/mol

---

LiSmHg2
Space group Fm-3m (No. 225), 16 atoms in the conventional cell
Cell: a = 7.083 Å
Li ×4 at 0.0000 0.5000 0.0000; neighbours 8 Hg at 3.07 Å, 6 Sm at 3.54 Å
Sm ×4 at 0.5000 0.5000 0.0000; neighbours 8 Hg at 3.07 Å, 6 Li at 3.54 Å
Hg ×8 at 0.2500 0.2500 0.2500; neighbours 4 Sm at 3.07 Å, 4 Li at 3.07 Å
Volume 88.8 Å³ per formula unit, formation energy -209 kJ/mol

---

Li2HgTl
Space group Fm-3m (No. 225), 16 atoms in the conventional cell
Cell: a = 6.593 Å
Li ×8 at 0.7500 0.7500 0.7500; neighbours 4 Tl at 2.85 Å, 4 Hg at 2.85 Å
Tl ×4 at 0.5000 0.5000 0.5000; neighbours 8 Li at 2.85 Å, 6 Hg at 3.30 Å
Hg ×4 at 0.0000 0.0000 0.0000; neighbours 8 Li at 2.85 Å, 6 Tl at 3.30 Å
Volume 71.7 Å³ per formula unit, formation energy -132 kJ/mol

---

Li2HgTl
Space group P4/mmm (No. 123), 4 atoms in the conventional cell
Cell: a = 3.302 Å, c = 6.632 Å
Li ×2 at 0.0000 0.0000 0.2360; neighbours 4 Hg at 2.81 Å, 4 Tl at 2.92 Å, 1 Li at 3.13 Å
Tl ×1 at 0.5000 0.5000 0.5000; neighbours 8 Li at 2.92 Å, 4 Tl at 3.30 Å, 2 Hg at 3.32 Å
Hg ×1 at 0.5000 0.5000 0.0000; neighbours 8 Li at 2.81 Å, 2 Tl at 3.32 Å
Volume 72.3 Å³ per formula unit, formation energy -135 kJ/mol

---

LiYHg2
Space group Fm-3m (No. 225), 16 atoms in the conventional cell
Cell: a = 6.980 Å
Li ×4 at 0.0000 0.0000 0.0000; neighbours 8 Hg at 3.02 Å, 6 Y at 3.49 Å
Y ×4 at 0.5000 0.5000 0.5000; neighbours 8 Hg at 3.02 Å, 6 Li at 3.49 Å
Hg ×8 at 0.2500 0.7500 0.2500; neighbours 4 Y at 3.02 Å, 4 Li at 3.02 Å
Volume 85.0 Å³ per formula unit, formation energy -215 kJ/mol